# Crystal structure (computed, ±1.2 kcal/mol per atom)

### CH4N2O2S
Space group Pnma (No. 62), 40 atoms in the conventional cell
Cell: a = 10.704 Å, b = 10.102 Å, c = 3.758 Å
H ×8 at 0.2516 0.1299 0.7308; neighbours 1 N at 1.02 Å
H ×8 at 0.1158 0.0500 0.8867; neighbours 1 N at 1.02 Å
C ×4 at 0.1118 0.2500 0.9018; neighbours 2 N at 1.31 Å, 1 S at 1.85 Å
S ×4 at 0.4605 0.2500 0.3587; neighbours 2 O at 1.50 Å, 1 C at 1.85 Å
N ×8 at 0.1639 0.1354 0.8392; neighbours 2 H at 1.02 Å, 1 C at 1.31 Å
O ×8 at 0.4022 0.1277 0.5100; neighbours 1 S at 1.50 Å
Volume 101.6 Å³ per formula unit, formation energy -114 kcal/mol

---

# Crystal structures

### ScH24C3N9S3O15
Space group R-3 (No. 148), 330 atoms in the conventional cell
Cell: a = 19.099 Å, c = 9.485 Å
Sc ×3 at 0.3333 0.6667 0.1667
Sc ×3 at 0.0000 0.0000 0.0000
H ×18 at 0.9525 0.6788 0.2763
H ×18 at 0.8324 0.5229 0.9587
H ×18 at 0.9102 0.4698 0.4188
H ×18 at 0.8494 0.6212 0.9710
H ×18 at 0.8949 0.4478 0.2596
H ×18 at 0.1213 0.3713 0.4154
H ×18 at 0.1645 0.7704 0.2685
H ×18 at 0.0612 0.4183 0.7085
C ×18 at 0.9492 0.6123 0.9391
S ×18 at 0.0008 0.1291 0.7449
N ×18 at 0.1301 0.4171 0.0527
N ×18 at 0.0257 0.6673 0.6040
N ×18 at 0.9781 0.5621 0.9278
O ×18 at 0.9830 0.9034 0.1247
O ×18 at 0.9523 0.7830 0.2493
O ×18 at 0.8667 0.7301 0.9979
O ×18 at 0.7385 0.3042 0.9564
O ×18 at 0.7668 0.5191 0.6001
Volume 499.4 Å³ per formula unit, formation energy −1212 kcal/mol

---

### SmH6C2NSO9
Space group P2_1/c (No. 14), 80 atoms in the conventional cell
Cell: a = 6.624 Å, b = 8.620 Å, c = 14.761 Å, β = 112.68 °
Sm ×4 at 0.6689 0.2405 0.9141
H ×4 at 0.0726 0.3147 0.6655
H ×4 at 0.0651 0.3921 0.7667
H ×4 at 0.8633 0.4295 0.6596
H ×4 at 0.7284 0.4688 0.0792
H ×4 at 0.9614 0.4657 0.0786
H ×4 at 0.8868 0.2543 0.7121
C ×4 at 0.4172 0.5372 0.7815
C ×4 at 0.6357 0.5305 0.7687
S ×4 at 0.2614 0.1666 0.0242
N ×4 at 0.9705 0.3467 0.7002
O ×4 at 0.4396 0.2397 0.0034
O ×4 at 0.0525 0.2376 0.9604
O ×4 at 0.3977 0.4480 0.8452
O ×4 at 0.8215 0.4125 0.0529
O ×4 at 0.7817 0.4490 0.8302
O ×4 at 0.7475 0.0014 0.9985
O ×4 at 0.3493 0.1036 0.8015
O ×4 at 0.7256 0.1279 0.7722
O ×4 at 0.2991 0.1896 0.1276
Volume 194.4 Å³ per formula unit, formation energy −706 kcal/mol

---

### SrH6C6N2S2O7
Space group P2_1/c (No. 14), 96 atoms in the conventional cell
Cell: a = 7.123 Å, b = 23.431 Å, c = 6.821 Å, β = 98.02 °
Sr ×4 at 0.2873 0.3048 0.2085
H ×4 at 0.5901 0.2064 0.3920
H ×4 at 0.6170 0.2653 0.5001
H ×4 at 0.5525 0.3862 0.0084
H ×4 at 0.1403 0.8323 0.2079
H ×4 at 0.1357 0.8377 0.4352
H ×4 at 0.5969 0.4032 0.2273
C ×4 at 0.2571 0.4655 0.4233
C ×4 at 0.1933 0.1654 0.1863
C ×4 at 0.7277 0.0683 0.0932
C ×4 at 0.2258 0.0043 0.0905
C ×4 at 0.7079 0.1300 0.1491
C ×4 at 0.2127 0.1056 0.1139
S ×4 at 0.3007 0.5133 0.2425
S ×4 at 0.1872 0.0503 0.2754
N ×4 at 0.2502 0.4076 0.4364
N ×4 at 0.2357 0.5534 0.5827
O ×4 at 0.3237 0.6393 0.1766
O ×4 at 0.1581 0.1703 0.3592
O ×4 at 0.7228 0.1658 0.0178
O ×4 at 0.4949 0.3896 0.1291
O ×4 at 0.0648 0.8245 0.3127
O ×4 at 0.5218 0.2370 0.4490
O ×4 at 0.2171 0.2047 0.0672
Volume 281.8 Å³ per formula unit, formation energy −504 kcal/mol

---

### TbH2C2NSO9
Space group P2_1/c (No. 14), 64 atoms in the conventional cell
Cell: a = 6.459 Å, b = 8.591 Å, c = 15.225 Å, β = 115.04 °
Tb ×4 at 0.6759 0.2625 0.9203
H ×4 at 0.7004 0.0285 0.0681
H ×4 at 0.8463 0.9496 0.0225
C ×4 at 0.6609 0.9821 0.7632
C ×4 at 0.3620 0.9812 0.7648
S ×4 at 0.7091 0.6728 0.9616
N ×4 at 0.9262 0.1930 0.6725
O ×4 at 0.7465 0.5050 0.9810
O ×4 at 0.9327 0.7535 0.0131
O ×4 at 0.6138 0.7070 0.8591
O ×4 at 0.5584 0.7321 0.0047
O ×4 at 0.7818 0.0674 0.8272
O ×4 at 0.3701 0.0650 0.8302
O ×4 at 0.2371 0.8969 0.7015
O ×4 at 0.6553 0.8975 0.6992
O ×4 at 0.7666 0.0459 0.0227
Volume 191.4 Å³ per formula unit, formation energy −481 kcal/mol